Polymorphs of CuPb2O2F2 (computed, ±5 kJ/mol)

a) I4mm, 108.1 Å³ per formula unit, energy above the lowest 0.0 kJ/mol
   Cu: 4 O at 1.98 Å
   Pb: 4 O at 2.44 Å, 4 F at 2.85 Å
   Pb: 4 F at 2.33 Å, 4 O at 2.96 Å
   O: 2 Cu at 1.98 Å, 4 Pb at 2.44–2.96 Å
   F: 4 Pb at 2.33–2.85 Å
b) I4/mmm, 128.8 Å³ per formula unit, energy above the lowest 67.5 kJ/mol
   Cu: 4 F at 1.91 Å
   Pb: 4 O at 2.27 Å
   O: 4 Pb at 2.27 Å
   F: 2 Cu at 1.91 Å